Reactions of solids, 0 K (computed, from a machine-learned potential)

3 RbI + YF3 ⟶ 3 RbF + YI3   103 ± 1.7 kcal/mol
MgI2 + SrBr2 ⟶ MgBr2 + SrI2   -1 ± 1 kcal/mol
Li2Te + ZnO ⟶ Li2O + ZnTe   -4 ± 3 kcal/mol
2 La2Te3 + 3 ZrF4 ⟶ 4 LaF3 + 3 ZrTe2   -64 ± 17 kcal/mol
2 MgO + ZrI4 ⟶ 2 MgI2 + ZrO2   -31 ± 3 kcal/mol
2 CdSe + HfS2 ⟶ 2 CdS + HfSe2   12 ± 5 kcal/mol
3 CaTe + 2 LaBr3 ⟶ 3 CaBr2 + La2Te3   -7 ± 10 kcal/mol
SrSe + CdF2 ⟶ SrF2 + CdSe   -51 ± 3 kcal/mol
2 AgBr + MgI2 ⟶ 2 AgI + MgBr2   -19 ± 1.2 kcal/mol
Ag2S + SrSe ⟶ Ag2Se + SrS   -8 ± 3 kcal/mol

Mixtures of solids and their lowest-energy products at 0 K

RbI + Tm: no products of lower energy found

AlF3 + CdF2: no products of lower energy found

RuS2 + 2 Be -> Ru + 2 BeS
Formation energies (eV): RuS2 -2.10; Be 0.00; Ru 0.00; BeS -2.67.
ΔE = 1×(0.00) + 2×(-2.67) − 1×(-2.10) − 2×(0.00) = -3.24 ± 0.17 eV

3 UTe3 + 6 Tm -> U + 6 TmTe + U2Te3
Formation energies (eV): UTe3 -3.385; Tm 0.000; U 0.000; TmTe -3.179; U2Te3 -5.637.
ΔE = 1×(0.000) + 6×(-3.179) + 1×(-5.637) − 3×(-3.385) − 6×(0.000) ≈ -14.56 ± 0.7 eV

3 PbS + 2 Pr -> 3 Pb + Pr2S3
Formation energies (eV): PbS -0.99; Pr 0.00; Pb 0.00; Pr2S3 -12.13.
ΔE = 3×(0.00) + 1×(-12.13) − 3×(-0.99) − 2×(0.00) = -9.16 ± 0.3 eV

B2O3 + Ru: no products of lower energy found

3 MoTe2 + 4 Sc -> 3 Mo + 2 Sc2Te3
Formation energies (eV): MoTe2 -1.023; Sc 0.000; Mo 0.000; Sc2Te3 -7.156.
ΔE = 3×(0.000) + 2×(-7.156) − 3×(-1.023) − 4×(0.000) ≈ -11.24 ± 0.5 eV

TaBr5 + CaBr2: no products of lower energy found

SrF2 + CF4: no products of lower energy found

TbBr3 + HgBr2: no products of lower energy found

Crystal structures of RbCu2I3 (±0.9 kcal/mol)

1) Pnma, 197.1 Å³ per formula unit, energy above the lowest 0.0 kcal/mol; a = 13.388 Å, b = 5.418 Å, c = 10.869 Å
   Rb (0.181, 0.750, 0.025): 9 I at 3.62–4.56 Å
   Cu (0.485, 0.001, 0.838): 4 I at 2.60–2.72 Å
   I (0.337, 0.750, 0.746): 2 Cu at 2.61 Å, 3 Rb at 3.62–3.69 Å
   I (0.887, 0.250, 0.481): 4 Cu at 2.68–2.72 Å, 2 Rb at 3.88 Å
   I (0.083, 0.250, 0.828): 2 Cu at 2.60 Å, 4 Rb at 3.70–4.56 Å

2) Cmcm, 198.4 Å³ per formula unit, energy above the lowest 0.4 kcal/mol; a = 10.731 Å, b = 13.409 Å, c = 5.516 Å
   Rb (0.500, 0.197, 0.750): 8 I at 3.67–3.90 Å
   Cu (0.835, 0.000, 0.500): 4 I at 2.60–2.70 Å
   I (0.709, 0.129, 0.250): 2 Cu at 2.60 Å, 3 Rb at 3.67–3.90 Å
   I (0.500, 0.613, 0.750): 4 Cu at 2.70 Å, 2 Rb at 3.76 Å

Rb2RI5 in Pnma (No. 62): R = La, Ce, Pr and Nd (±0.7 kcal/mol per atom)

Rb2LaI5: a 14.382 Å; b 10.026 Å; c 9.128 Å; volume per formula unit 329.0 Å³; energy of formation -326 kcal/mol. Rb2CeI5: a 14.365 Å; b 9.983 Å; c 9.114 Å; volume per formula unit 326.8 Å³; energy of formation -322 kcal/mol. Rb2PrI5: a 14.368 Å; b 9.934 Å; c 9.114 Å; volume per formula unit 325.2 Å³; energy of formation -319 kcal/mol. Rb2NdI5: a 14.326 Å; b 9.912 Å; c 9.123 Å; volume per formula unit 323.9 Å³; energy of formation -318 kcal/mol.

Numbers of I neighbours of Rb, 203 sites with I alone

| neighbours | share |
| --- | --- |
| 12 | 43% |
| 6 | 18% |
| 9 | 15% |
| 8 | 12% |
| 7 | 5% |
| 10 | 5% |
| other | 1% |

Mixtures of solids and their lowest-energy products at 0 K

RbI + Ga: no products of lower energy found

GdCl3 + 2 RbCl → Rb2GdCl5
Formation energies (kJ/mol): GdCl3 -1016; RbCl -436; Rb2GdCl5 -1943.
ΔE = 1×(-1943) − 1×(-1016) − 2×(-436) = -55 ± 6 kJ/mol

SbF3 + SrF2 → SrSbF5
Formation energies (kJ/mol): SbF3 -933; SrF2 -1232; SrSbF5 -2179.
ΔE = 1×(-2179) − 1×(-933) − 1×(-1232) = -14 ± 5 kJ/mol